# Relaxed crystal structures (calculated, machine-learned potential, ±0.03 eV per atom)

### Cd2La2O5
Space group Pnma (No. 62), 36 atoms in the conventional cell
Cell: a = 6.146 Å, b = 15.801 Å, c = 5.902 Å
La ×8; neighbours 6 O at 2.34–2.76 Å
Cd ×4; neighbours 6 O at 2.25–2.36 Å
Cd ×4; neighbours 4 O at 2.15–2.26 Å
O ×8; neighbours 2 Cd at 2.15–2.36 Å, 2 La at 2.34–2.41 Å
O ×4; neighbours 2 Cd at 2.21–2.26 Å, 2 La at 2.43 Å
O ×8; neighbours 2 Cd at 2.25–2.27 Å, 3 La at 2.34–2.76 Å
Volume 143.3 Å³ per formula unit, formation energy -23.08 eV per formula unit

### CdLa2P2O
Space group P-3m1 (No. 164), 6 atoms in the conventional cell
Cell: a = 4.098 Å, c = 8.922 Å
La ×2; neighbours 3 O at 2.77 Å, 3 P at 2.82 Å, 3 Cd at 3.84 Å
Cd ×1; neighbours 6 P at 2.80 Å, 6 La at 3.84 Å
P ×2; neighbours 3 Cd at 2.80 Å, 3 La at 2.82 Å
O ×1; neighbours 6 La at 2.77 Å
Volume 129.6 Å³ per formula unit, formation energy -8.86 eV per formula unit

### CdLa2Se2O2
Space group P4_2/nmc (No. 137), 14 atoms in the conventional cell
Cell: a = 4.048 Å, c = 18.529 Å
La ×4; neighbours 4 O at 2.35–2.38 Å, 4 Se at 3.33 Å
Cd ×2; neighbours 4 Se at 2.65 Å
Se ×4; neighbours 2 Cd at 2.65 Å, 4 La at 3.33 Å
O ×4; neighbours 4 La at 2.35–2.38 Å
Volume 151.8 Å³ per formula unit, formation energy -18.60 eV per formula unit

# Relaxed crystal structures (±5 kJ/mol per atom)

### La2CdPb
Space group P4/mmm (No. 123), 4 atoms in the conventional cell
Cell: a = 5.242 Å, c = 4.344 Å
La ×2 at 0.5000 0.0000 0.0000
Cd ×1 at 0.5000 0.5000 0.5000
Pb ×1 at 0.0000 0.0000 0.5000
Volume 119.3 Å³ per formula unit, formation energy -223 kJ/mol

### LaPdCd
Space group P-62m (No. 189), 9 atoms in the conventional cell
Cell: a = 7.676 Å, c = 4.117 Å
La ×3 at 0.4096 0.4096 0.5000
Cd ×3 at 0.7543 0.7543 0.0000
Pd ×2 at 0.6667 0.3333 0.0000
Pd ×1 at 0.0000 0.0000 0.5000
Volume 70.0 Å³ per formula unit, formation energy -203 kJ/mol
Same arrangement of atoms: GdCuCd, PrPtSn, ScRhGe, MgCeAu

### La4PdCd
Space group F-43m (No. 216), 96 atoms in the conventional cell
Cell: a = 14.316 Å
La ×16 at 0.1019 0.6019 0.8981
La ×24 at 0.2500 0.4431 0.7500
La ×24 at 0.0000 0.8150 0.0000
Cd ×16 at 0.3285 0.8285 0.6715
Pd ×16 at 0.3938 0.3938 0.6062
Volume 183.4 Å³ per formula unit, formation energy -221 kJ/mol
Same arrangement of atoms: MgSm4Rh, Ce4PtCd, Ho4PtCd, Tm4RhIn

### La4PtCd
Space group F-43m (No. 216), 96 atoms in the conventional cell
Cell: a = 14.316 Å
La ×16 at 0.1496 0.6496 0.1496
La ×24 at 0.3073 0.5000 0.0000
La ×24 at 0.4364 0.2500 0.2500
Cd ×16 at 0.4216 0.4216 0.4216
Pt ×16 at 0.8570 0.3570 0.3570
Volume 183.4 Å³ per formula unit, formation energy -289 kJ/mol
Same arrangement of atoms: MgY4Ir, MgEr4Rh, Er4IrCd, Lu4IrCd

### La23Pt7Cd4
Space group P6_3mc (No. 186), 68 atoms in the conventional cell
Cell: a = 10.204 Å, c = 23.012 Å
La ×6 at 0.2053 0.7947 0.4456
La ×2 at 0.6667 0.3333 0.6426
La ×6 at 0.7907 0.2093 0.4903
La ×6 at 0.8718 0.7436 0.6371
La ×6 at 0.7947 0.5895 0.2218
La ×6 at 0.4572 0.5428 0.8564
La ×6 at 0.4605 0.5395 0.5850
La ×6 at 0.3990 0.1995 0.7840
La ×2 at 0.0000 0.0000 0.9931
Cd ×6 at 0.1056 0.8944 0.8620
Cd ×2 at 0.0000 0.0000 0.7514
Pt ×2 at 0.3333 0.6667 0.3616
Pt ×6 at 0.4773 0.5227 0.2104
Pt ×6 at 0.8583 0.7166 0.0633
Volume 1037.6 Å³ per formula unit, formation energy -1813 kJ/mol
Same arrangement of atoms: Mg4Pr23Rh7, Pr23Ir7Cd4, Mg4Pr23Ru7, Tb23Rh7Cd4

### La23Rh7Cd4
Space group P6_3mc (No. 186), 68 atoms in the conventional cell
Cell: a = 10.103 Å, c = 22.821 Å
La ×6 at 0.4121 0.2060 0.2210
La ×6 at 0.5865 0.7933 0.4470
La ×6 at 0.4173 0.2086 0.4897
La ×6 at 0.7481 0.8740 0.1356
La ×6 at 0.9158 0.4579 0.3559
La ×2 at 0.0000 0.0000 0.4953
La ×6 at 0.9192 0.4596 0.0856
La ×6 at 0.5958 0.7979 0.2830
La ×2 at 0.3333 0.6667 0.1457
Cd ×2 at 0.0000 0.0000 0.2516
Cd ×6 at 0.2096 0.1048 0.3619
Rh ×6 at 0.0418 0.5209 0.2113
Rh ×2 at 0.3333 0.6667 0.3641
Rh ×6 at 0.2852 0.1426 0.0624
Volume 1008.6 Å³ per formula unit, formation energy -1351 kJ/mol
Same arrangement of atoms: Mg4Pr23Ni7, La23Ni7Cd4, Mg4Nd23Pt7, Pr23Pt7Cd4

### CdLa6Si2S14
Space group P3 (No. 143), 23 atoms in the conventional cell
Cell: a = 10.342 Å, c = 5.720 Å
La ×3 at 0.6421 0.7635 0.7523
La ×3 at 0.3582 0.2359 0.2463
Cd ×1 at 0.0000 0.0000 0.5052
Si ×1 at 0.3333 0.6667 0.1681
Si ×1 at 0.6667 0.3333 0.6604
S ×1 at 0.3333 0.6667 0.5332
S ×1 at 0.6667 0.3333 0.0264
S ×3 at 0.7468 0.8326 0.2655
S ×3 at 0.2526 0.1692 0.7529
S ×3 at 0.4758 0.8833 0.0260
S ×3 at 0.5243 0.1163 0.5207
Volume 529.8 Å³ per formula unit, formation energy -4374 kJ/mol
Same arrangement of atoms: CoLa6Si2S14, MgSm6Ge2S14, CdPr6Ge2S14, MgDy6Ge2S14

### La2CdSb3
Space group Cm (No. 8), 12 atoms in the conventional cell
Cell: a = 19.563 Å, b = 4.373 Å, c = 4.338 Å, β = 91.96 °
La ×2 at 0.3105 0.0000 0.3445
La ×2 at 0.6077 0.5000 0.9123
Cd ×2 at 0.4584 0.5000 0.3745
Sb ×2 at 0.5500 0.0000 0.4012
Sb ×2 at 0.3654 0.5000 0.8554
Sb ×2 at 0.7081 0.0000 0.6120
Volume 185.5 Å³ per formula unit, formation energy -493 kJ/mol